## Hf4N3 polymorphs (calculated, ±1.1 kcal/mol)

1) I4/mmm, 92.1 Å³ per formula unit, relative energy 4.1 kcal/mol
   Hf: 5 N at 2.18–2.26 Å
   Hf: 4 N at 2.25 Å
   N: 6 Hf at 2.26 Å
   N: 6 Hf at 2.18–2.25 Å
2) R3m, 92.2 Å³ per formula unit, relative energy 0.0 kcal/mol
   Hf: 6 N at 2.28–2.31 Å
   Hf: 3 N at 2.23 Å
   Hf: 3 N at 2.29 Å
   Hf: 6 N at 2.21–2.26 Å
   N: 6 Hf at 2.21–2.29 Å
   N: 6 Hf at 2.23–2.28 Å
   N: 6 Hf at 2.26–2.31 Å

* * *

## Hf5N5O2 polymorphs (±8 kJ/mol)

a) Cm, 138.4 Å³ per formula unit, energy above the lowest 28.0 kJ/mol; a = 10.322 Å, b = 3.064 Å, c = 9.107 Å, β = 106.1 °
   Hf: 3 to 6 N at 2.05–2.72 Å, 0 to 3 O at 2.15–2.48 Å
   N: 4 to 5 Hf at 2.05–2.72 Å
   O: 4 to 5 Hf at 2.15–2.48 Å

b) C2/m, 138.5 Å³ per formula unit, energy above the lowest 0.0 kJ/mol; a = 10.370 Å, b = 3.059 Å, c = 9.066 Å, β = 105.6 °
   Hf: 1 to 2 O at 2.11–2.21 Å, 4 to 6 N at 2.15–3.02 Å
   N: 5 to 6 Hf at 2.15–3.02 Å
   O: 4 Hf at 2.11–2.21 Å

* * *

## Bond lengths by coordination number

- Hf–N: neighbours 6, average length, median 2.22 Å, average length, middle 80% 2.19–2.26 Å, crystals 28, example HfN
- Ta–N: neighbours 6, average length, median 2.15 Å, average length, middle 80% 2.07–2.20 Å, crystals 34, example ScTaN2
- W–N: neighbours 6, average length, median 2.08 Å, average length, middle 80% 1.99–2.11 Å, crystals 6, example WC6N9
- Re–N: neighbours 6, average length, median 1.98 Å, average length, middle 80% 1.97–2.13 Å, crystals 8, example YReN3
- Os–N: neighbours 6, average length, median 2.04 Å, average length, middle 80% 1.97–2.12 Å, crystals 11, example Li2OsN2
- Ir–N: neighbours 6, average length, median 2.06 Å, average length, middle 80% 2.02–2.12 Å, crystals 7, example Na3IrN6O12

* * *

## Lowest-energy products of mixtures of solids, 0 K

Hf3N4 + Ca3N2 ⟶ 3 CaHfN2
Formation energies (kJ/mol): Hf3N4 -1191.0; Ca3N2 -406.8; CaHfN2 -664.3.
ΔE = 3×(-664.3) − 1×(-1191.0) − 1×(-406.8) ≈ -395 ± 40 kJ/mol

In2O3 + 2 SiO2 ⟶ In2Si2O7
Formation energies (kJ/mol): In2O3 -928.66; SiO2 -921.91; In2Si2O7 -2794.02.
ΔE = 1×(-2794.02) − 1×(-928.66) − 2×(-921.91) ≈ -22 ± 18 kJ/mol

TbCl3 + Ce ⟶ Tb + CeCl3
Formation energies (kJ/mol): TbCl3 -1013; Ce 0; Tb 0; CeCl3 -1059.
ΔE = 1×(0) + 1×(-1059) − 1×(-1013) − 1×(0) = -46 ± 10 kJ/mol

SmN + LaN: no products of lower energy found

CdSe + PbSe: no products of lower energy found

5 SnF4 + 4 Nb ⟶ 5 Sn + 4 NbF5
Formation energies (kJ/mol): SnF4 -1245.8; Nb 0.0; Sn 0.0; NbF5 -1829.9.
ΔE = 5×(0.0) + 4×(-1829.9) − 5×(-1245.8) − 4×(0.0) ≈ -1091 ± 60 kJ/mol

2 AuF3 + 3 Hg ⟶ 2 Au + 3 HgF2
Formation energies (kJ/mol): AuF3 -370.2; Hg 0.0; Au 0.0; HgF2 -445.9.
ΔE = 2×(0.0) + 3×(-445.9) − 2×(-370.2) − 3×(0.0) ≈ -597 ± 20 kJ/mol

NaF + PbF2: no products of lower energy found

* * *

## MnHfN2 polymorphs (±7 meV/atom)

a) Pnma, 52.8 Å³ per formula unit, energy above the lowest 42 meV/atom; a = 6.415 Å, b = 4.433 Å, c = 7.427 Å
   Hf (0.589, 0.750, 0.130): 5 N at 2.07–2.22 Å
   Mn (0.578, 0.750, 0.618): 5 N at 2.15–2.23 Å
   N (0.579, 0.250, 0.113): 3 Hf at 2.10–2.22 Å, 2 Mn at 2.20–2.23 Å
   N (0.585, 0.250, 0.635): 2 Hf at 2.07–2.09 Å, 3 Mn at 2.15–2.22 Å
b) R-3m, 46.0 Å³ per formula unit, energy above the lowest 0 meV/atom; a = 3.211 Å, c = 15.441 Å
   Hf (0.333, 0.667, 0.167): 6 N at 2.20 Å
   Mn (0.000, 0.000, 0.000): 6 N at 2.32 Å
   N (0.667, 0.333, 0.090): 3 Hf at 2.20 Å, 3 Mn at 2.32 Å

* * *

## NaMg6Hf polymorphs

A) P4/mmm, 185.3 Å³ per formula unit, relative energy 5 meV/atom; a = 6.436 Å, c = 4.474 Å
   Na (0.000, 0.000, 0.500): 12 Mg at 3.22–3.27 Å
   Hf (0.500, 0.500, 0.500): 12 Mg at 3.12–3.22 Å
   Mg (0.500, 0.000, 0.500): 8 Mg at 3.19 Å, 2 Hf at 3.22 Å, 2 Na at 3.22 Å
   Mg (0.262, 0.262, 0.000): 8 Mg at 3.07–3.37 Å, 2 Hf at 3.12 Å, 2 Na at 3.27 Å

B) P-6m2, 183.6 Å³ per formula unit, relative energy 0 meV/atom; a = 6.449 Å, c = 5.098 Å
   Na (0.667, 0.333, 0.000): 12 Mg at 3.18–3.23 Å
   Hf (0.333, 0.667, 0.500): 12 Mg at 3.12–3.22 Å
   Mg (0.172, 0.343, 0.000): 2 Hf at 3.12 Å, 8 Mg at 3.13–3.32 Å, 2 Na at 3.23 Å
   Mg (0.837, 0.675, 0.500): 8 Mg at 3.15–3.30 Å, 2 Na at 3.18 Å, 2 Hf at 3.22 Å